# Mixtures of solids and their lowest-energy products at 0 K (calculated, from a machine-learned potential)

ThSe2 + Sc2Se3: no products of lower energy found
Ta3N5 + 5 Pr = 3 Ta + 5 PrN   -6.96 ± 1.1 eV
PtO2 + Ti = Pt + TiO2   -8.12 ± 0.08 eV

3 Yb2Se3 + In -> InSe + 2 Yb3Se4   -20 ± 14 kcal/mol
3 Li2O + 2 Y -> 6 Li + Y2O3   -29 ± 5 kcal/mol
3 Np2S5 + 10 Ho -> Np + 10 HoS + 5 NpS   -732 ± 60 kcal/mol